# Relaxed crystal structures (computed, ±0.05 eV per atom)

Ta2FeRu
Space group Fm-3m (No. 225), 16 atoms in the conventional cell
Cell: a = 6.228 Å
Ta ×8 at 0.2500 0.7500 0.7500
Fe ×4 at 0.0000 0.0000 0.5000
Ru ×4 at 0.5000 0.5000 0.0000
Volume 60.4 Å³ per formula unit, formation energy −0.96 eV per formula unit

Ti2FeRu
Space group P4/mmm (No. 123), 4 atoms in the conventional cell
Cell: a = 4.268 Å, c = 3.023 Å
Ti ×2 at 0.5000 0.0000 0.0000
Fe ×1 at 0.5000 0.5000 0.5000
Ru ×1 at 0.0000 0.0000 0.5000
Volume 55.1 Å³ per formula unit, formation energy −2.14 eV per formula unit

Zr2FeRu
Space group Fm-3m (No. 225), 16 atoms in the conventional cell
Cell: a = 6.425 Å
Zr ×8 at 0.7500 0.2500 0.7500
Fe ×4 at 0.5000 0.5000 0.0000
Ru ×4 at 0.0000 0.0000 0.5000
Volume 66.3 Å³ per formula unit, formation energy −1.69 eV per formula unit